Li2O with oxides of group 6 (calculated, ±3 kcal/mol)

element: Cr, Mo, W
reaction: CrO3 + Li2O -> Li2CrO4, MoO3 + Li2O -> Li2MoO4, WO3 + Li2O -> Li2WO4
reaction energy per formula unit formed (kcal/mol): -49, -43, -41

* * *

Li2O with oxides of the pnictogens (±8 kJ/mol)

element,reaction,reaction energy per formula unit formed (kJ/mol),change in volume (%)
P,P2O5 + Li2O = 2 LiPO3,-186,9.7
As,As2O5 + Li2O = 2 LiAsO3,-137,-13.4
Sb,Sb2O5 + Li2O = 2 LiSbO3,-131,3.8

* * *

LiF with fluorides of the pnictogens (±0.06 eV)

element: P, As, Sb
reaction: PF5 + LiF ⟶ LiPF6, AsF5 + LiF ⟶ LiAsF6, SbF5 + LiF ⟶ LiSbF6
reaction energy per formula unit formed (eV): −0.60, −1.08, −1.26

* * *

Li2S with sulfides of group 13 (±0.09 eV)

- Al: reaction Al2S3 + Li2S = 2 LiAlS2, energy per formula unit of product −0.50 eV, change in volume 14.2 %
- Ga: reaction Ga2S3 + Li2S = 2 LiGaS2, energy per formula unit of product −0.46 eV, change in volume 4.2 %
- In: reaction In2S3 + Li2S = 2 LiInS2, energy per formula unit of product −0.37 eV, change in volume 10.1 %